Crystal structures (calculated, ±0.05 eV per atom)

H3NO4
Space group Pna2_1 (No. 33), 32 atoms in the conventional cell
Cell: a = 5.522 Å, b = 10.182 Å, c = 5.499 Å
H ×4 at 0.0130 0.2408 0.3947; neighbours 1 O at 0.97 Å
H ×4 at 0.8585 0.7931 0.1322; neighbours 1 O at 0.97 Å
H ×4 at 0.3467 0.5453 0.8914; neighbours 1 O at 1.02 Å
N ×4 at 0.3232 0.8969 0.5042; neighbours 3 O at 1.21–1.34 Å
O ×4 at 0.3481 0.9547 0.6954; neighbours 1 N at 1.21 Å
O ×4 at 0.1786 0.9508 0.3351; neighbours 1 H at 1.02 Å, 1 N at 1.34 Å
O ×4 at 0.4143 0.7925 0.4496; neighbours 1 N at 1.21 Å
O ×4 at 0.3482 0.6935 0.9579; neighbours 2 H at 0.97 Å
Volume 77.3 Å³ per formula unit, formation energy -5.58 eV per formula unit

---

NdB6
Space group Pm-3m (No. 221), 7 atoms in the conventional cell
Cell: a = 4.107 Å
Nd ×1 at 0.0000 0.0000 0.0000; neighbours 24 B at 3.02 Å, 6 Nd at 4.11 Å
B ×6 at 0.8008 0.5000 0.5000; neighbours 5 B at 1.64–1.75 Å, 4 Nd at 3.02 Å
Volume 69.3 Å³ per formula unit, formation energy -3.71 eV per formula unit
Same arrangement of atoms: LaB6, SmB6, NpB6, HfB6

---

B
Space group R-3m (No. 166), 36 atoms in the conventional cell
Cell: a = 4.880 Å, c = 12.505 Å
B ×18 at 0.1189 0.8811 0.8914; neighbours 6 B at 1.66–1.79 Å
B ×18 at 0.5302 0.4698 0.6910; neighbours 7 B at 1.77–2.00 Å
Volume 7.2 Å³ per formula unit, formation energy 0.00 eV per formula unit

---

Mg4Si7
Space group Pm (No. 6), 22 atoms in the conventional cell
Cell: a = 6.778 Å, b = 3.697 Å, c = 15.956 Å, β = 98.48 °
Mg ×1 at 0.7951 0.0000 0.9181; neighbours 9 Si at 2.87–2.98 Å, 1 Mg at 3.14 Å
Mg ×1 at 0.2769 0.0000 0.5136; neighbours 3 Si at 2.65–3.02 Å, 8 Mg at 3.00–3.19 Å
Mg ×1 at 0.3564 0.5000 0.3664; neighbours 4 Si at 2.81–2.83 Å, 4 Mg at 2.92–3.11 Å
Mg ×1 at 0.1487 0.5000 0.6594; neighbours 7 Si at 2.78–3.00 Å, 2 Mg at 3.19 Å
Mg ×1 at 0.2066 0.0000 0.8500; neighbours 5 Si at 2.79–3.13 Å, 1 Mg at 3.14 Å
Mg ×1 at 0.4845 0.5000 0.1993; neighbours 10 Si at 2.70–3.09 Å, 1 Mg at 2.92 Å
Mg ×1 at 0.9394 0.5000 0.4263; neighbours 7 Si at 2.79–2.92 Å, 4 Mg at 3.11–3.51 Å
Mg ×1 at 0.6139 0.5000 0.5779; neighbours 8 Si at 2.80–2.99 Å, 3 Mg at 3.00–3.51 Å
Si ×1 at 0.4649 0.5000 0.9391; neighbours 3 Si at 2.37–2.58 Å, 4 Mg at 2.79–2.96 Å
Si ×1 at 0.0538 0.5000 0.0212; neighbours 3 Si at 2.38–2.42 Å, 2 Mg at 2.89 Å
Si ×1 at 0.2190 0.0000 0.0951; neighbours 4 Si at 2.38–2.46 Å, 2 Mg at 2.92 Å
Si ×1 at 0.5521 0.0000 0.0512; neighbours 5 Si at 2.46–2.58 Å, 3 Mg at 2.87–3.09 Å
Si ×1 at 0.9132 0.0000 0.5559; neighbours 2 Si at 2.37 Å, 7 Mg at 2.65–2.81 Å
Si ×1 at 0.6350 0.0000 0.4458; neighbours 2 Si at 2.38–2.40 Å, 7 Mg at 2.80–2.82 Å
Si ×1 at 0.9316 0.5000 0.2507; neighbours 5 Si at 2.41–2.57 Å, 2 Mg at 2.79–3.02 Å
Si ×1 at 0.9086 0.5000 0.7885; neighbours 3 Si at 2.41–2.48 Å, 5 Mg at 2.81–2.96 Å
Si ×1 at 0.4545 0.0000 0.6990; neighbours 3 Si at 2.47–2.50 Å, 6 Mg at 2.78–3.13 Å
Si ×1 at 0.7818 0.5000 0.1040; neighbours 4 Si at 2.41–2.48 Å, 1 Mg at 2.70 Å
Si ×1 at 0.1761 0.0000 0.2437; neighbours 3 Si at 2.43–2.50 Å, 4 Mg at 2.83–2.95 Å
Si ×1 at 0.5473 0.5000 0.7998; neighbours 4 Si at 2.37–2.48 Å, 2 Mg at 2.98 Å
Si ×1 at 0.8204 0.0000 0.6933; neighbours 4 Si at 2.37–2.50 Å, 4 Mg at 2.83–3.00 Å
Si ×1 at 0.7201 0.0000 0.3052; neighbours 3 Si at 2.40–2.57 Å, 4 Mg at 2.83–2.92 Å
Volume 197.7 Å³ per formula unit, formation energy 1.80 eV per formula unit